Crystal structures (calculated, from a machine-learned potential, ±0.03 eV per atom)

### CsGaO2
Space group Fd-3m (No. 227), 32 atoms in the conventional cell, origin choice 2
Cell: a = 8.368 Å
Cs ×8 at 0.8750 0.3750 0.8750; neighbours 12 O at 3.47 Å
Ga ×8 at 0.8750 0.8750 0.8750; neighbours 4 O at 1.81 Å
O ×16 at 0.0000 0.2500 0.2500; neighbours 2 Ga at 1.81 Å, 6 Cs at 3.47 Å
Volume 73.3 Å³ per formula unit, formation energy -8.41 eV per formula unit

### Cs2GaP3O10
Space group P2_1/c (No. 14), 64 atoms in the conventional cell
Cell: a = 12.241 Å, b = 8.900 Å, c = 9.525 Å, β = 95.59 °
Cs ×4 at 0.9618 0.6001 0.7622; neighbours 10 O at 2.95–3.89 Å
Cs ×4 at 0.3538 0.1169 0.4927; neighbours 12 O at 3.05–4.02 Å
Ga ×4 at 0.6554 0.1481 0.1450; neighbours 6 O at 1.92–2.01 Å
P ×4 at 0.5489 0.0806 0.8205; neighbours 4 O at 1.50–1.62 Å
P ×4 at 0.1855 0.7161 0.0683; neighbours 4 O at 1.48–1.64 Å
P ×4 at 0.7596 0.5392 0.4198; neighbours 4 O at 1.47–1.60 Å
O ×4 at 0.4438 0.9965 0.7810; neighbours 1 P at 1.50 Å, 1 Ga at 1.95 Å, 2 Cs at 3.05–3.90 Å
O ×4 at 0.2369 0.7202 0.9292; neighbours 1 P at 1.52 Å, 1 Ga at 1.95 Å, 2 Cs at 3.35–3.74 Å
O ×4 at 0.2570 0.8735 0.6777; neighbours 1 P at 1.52 Å, 1 Ga at 1.92 Å, 2 Cs at 3.10–3.44 Å
O ×4 at 0.1883 0.8886 0.1290; neighbours 2 P at 1.57–1.64 Å, 1 Cs at 3.16 Å
O ×4 at 0.2640 0.4746 0.4284; neighbours 1 P at 1.51 Å, 1 Ga at 2.00 Å, 2 Cs at 3.22–3.40 Å
O ×4 at 0.5698 0.1810 0.6979; neighbours 1 P at 1.51 Å, 1 Ga at 1.94 Å, 2 Cs at 3.18–3.40 Å
O ×4 at 0.6434 0.5478 0.3266; neighbours 2 P at 1.60–1.62 Å, 2 Cs at 3.11–3.44 Å
O ×4 at 0.0682 0.6713 0.0555; neighbours 1 P at 1.48 Å, 3 Cs at 3.02–3.20 Å
O ×4 at 0.4414 0.6578 0.5381; neighbours 1 P at 1.51 Å, 1 Ga at 2.01 Å, 1 Cs at 3.25 Å
O ×4 at 0.1754 0.3309 0.6184; neighbours 1 P at 1.47 Å, 5 Cs at 2.95–4.02 Å
Volume 258.2 Å³ per formula unit, formation energy -41.00 eV per formula unit

* * *

Crystal structure (±0.05 eV/atom)

### Cs6GaSb3
Space group P2_1/m (No. 11), 20 atoms in the conventional cell
Cell: a = 10.758 Å, b = 6.399 Å, c = 12.564 Å, β = 101.07 °
Cs ×2 at 0.4553 0.7500 0.4214; neighbours 10 Cs at 3.79–5.68 Å, 6 Sb at 3.98–4.26 Å, 2 Ga at 4.15 Å
Cs ×2 at 0.7560 0.7500 0.2844; neighbours 4 Sb at 3.75–4.17 Å, 12 Cs at 3.95–5.68 Å
Cs ×2 at 0.5528 0.2500 0.9467; neighbours 10 Cs at 3.73–5.77 Å, 6 Sb at 3.94–4.23 Å, 2 Ga at 4.18 Å
Cs ×2 at 0.8692 0.2500 0.4802; neighbours 4 Sb at 3.76–3.90 Å, 14 Cs at 3.92–6.04 Å
Cs ×2 at 0.8780 0.2500 0.8258; neighbours 2 Ga at 3.85 Å, 11 Cs at 3.85–6.04 Å, 5 Sb at 3.91–4.07 Å
Cs ×2 at 0.9024 0.2500 0.1358; neighbours 5 Sb at 3.81–4.20 Å, 13 Cs at 3.85–5.92 Å, 1 Ga at 4.46 Å
Ga ×2 at 0.6756 0.7500 0.7795; neighbours 3 Sb at 2.61–2.67 Å, 7 Cs at 3.85–4.46 Å
Sb ×2 at 0.2114 0.2500 0.0163; neighbours 1 Ga at 2.62 Å, 10 Cs at 3.81–4.05 Å
Sb ×2 at 0.5713 0.2500 0.2673; neighbours 1 Ga at 2.61 Å, 10 Cs at 3.75–4.23 Å
Sb ×2 at 0.8110 0.7500 0.6224; neighbours 1 Ga at 2.67 Å, 10 Cs at 3.78–4.26 Å
Volume 424.4 Å³ per formula unit, formation energy -0.576 eV/atom